# Solid-state reactions, energies at 0 K (computed)

2 Y2O3 + 3 ZrTe2 = 2 Y2Te3 + 3 ZrO2   -1.90 ± 0.6 eV
2 SrO + HfSe2 = 2 SrSe + HfO2   -4.25 ± 0.2 eV
3 ZnS + 2 YCl3 = 3 ZnCl2 + Y2S3   2.14 ± 0.3 eV


# YO3 polymorphs (±3 kJ/mol)

A) P-1, 46.9 Å³ per formula unit, relative energy 0.0 kJ/mol; a = 4.104 Å, b = 6.448 Å, c = 7.152 Å, α = 85.6 °, β = 87.3 °, γ = 84.5 °
   Y (0.631, 0.590, 0.240): 10 O at 2.25–3.12 Å
   Y (0.976, 0.080, 0.248): 10 O at 2.24–3.12 Å
   O (0.985, 0.784, 0.055): 1 O at 1.50 Å, 4 Y at 2.28–3.12 Å
   O (0.690, 0.282, 0.491): 1 O at 1.45 Å, 4 Y at 2.43–3.12 Å
   O (0.031, 0.230, 0.534): 1 O at 1.45 Å, 3 Y at 2.36–2.59 Å
   O (0.305, 0.690, 0.975): 1 O at 1.50 Å, 3 Y at 2.35–2.45 Å
   O (0.492, 0.934, 0.261): 3 Y at 2.24–2.27 Å
   O (0.160, 0.411, 0.257): 3 Y at 2.34–2.36 Å
B) P6_3/m, 61.1 Å³ per formula unit, relative energy 201.8 kJ/mol; a = 6.459 Å, c = 3.381 Å
   Y (0.667, 0.333, 0.250): 9 O at 2.29–2.39 Å
   O (0.578, 0.635, 0.250): 3 Y at 2.29–2.39 Å


# Bond lengths by coordination number

bond     neighbours  average length, median (Å)  average length, middle 80% (Å)  crystals  example
Y(II)–O  5           2.25                        2.17–2.34                       4         SrMg6YO8
Y(II)–O  6           2.21                        2.19–2.28                       13        CaMg6YO8


# YZO3 (Pm-3m), Z = Ti, Cr, Mn and Ni (±3 kJ/mol per atom)

compound,a (Å),volume per formula unit (Å³),Z–O distance (Å),formation energy from the elements (kJ/mol)
YTiO3,3.847,56.9,1.92,-1570
YCrO3,3.778,53.9,1.89,-1426
YMnO3,3.796,54.7,1.90,-1334
YNiO3,3.703,50.8,1.85,-1132